Relaxed crystal structures (calculated, ±0.05 eV per atom)

### SmH12N3O15
Space group P-1 (No. 2), 62 atoms in the conventional cell
Cell: a = 6.648 Å, b = 9.059 Å, c = 11.576 Å, α = 68.59 °, β = 88.43 °, γ = 69.79 °
Sm ×2 at 0.6928 0.4037 0.7753; neighbours 10 O at 2.38–2.71 Å
H ×2 at 0.8903 0.3611 0.0253; neighbours 1 O at 0.98 Å
H ×2 at 0.6932 0.5311 0.9899; neighbours 1 O at 0.97 Å
H ×2 at 0.9111 0.3553 0.5500; neighbours 1 O at 0.98 Å
H ×2 at 0.7143 0.5254 0.4884; neighbours 1 O at 0.97 Å
H ×2 at 0.1300 0.1107 0.8866; neighbours 1 O at 0.97 Å
H ×2 at 0.1880 0.2639 0.7981; neighbours 1 O at 0.97 Å
H ×2 at 0.8875 0.6589 0.7734; neighbours 1 O at 0.98 Å
H ×2 at 0.8756 0.6733 0.6336; neighbours 1 O at 0.98 Å
H ×2 at 0.7740 0.8270 0.8818; neighbours 1 O at 0.97 Å
H ×2 at 0.9469 0.8701 0.7989; neighbours 1 O at 0.97 Å
H ×2 at 0.7412 0.8374 0.4342; neighbours 1 O at 0.97 Å
H ×2 at 0.9115 0.8965 0.4708; neighbours 1 O at 0.96 Å
N ×2 at 0.5763 0.1735 0.6793; neighbours 3 O at 1.22–1.28 Å
N ×2 at 0.5695 0.1649 0.0050; neighbours 3 O at 1.23–1.27 Å
N ×2 at 0.3206 0.7268 0.6836; neighbours 3 O at 1.22–1.26 Å
O ×2 at 0.7780 0.4474 0.9576; neighbours 2 H at 0.97–0.98 Å, 1 Sm at 2.40 Å
O ×2 at 0.7970 0.4449 0.5675; neighbours 2 H at 0.97 Å, 1 Sm at 2.42 Å
O ×2 at 0.0694 0.2283 0.8292; neighbours 2 H at 0.97 Å, 1 Sm at 2.41 Å
O ×2 at 0.8769 0.5990 0.7199; neighbours 2 H at 0.98 Å, 1 Sm at 2.38 Å
O ×2 at 0.9148 0.7759 0.8582; neighbours 2 H at 0.97 Å
O ×2 at 0.8817 0.7957 0.4814; neighbours 2 H at 0.96 Å
O ×2 at 0.4323 0.3126 0.6763; neighbours 1 N at 1.28 Å, 1 Sm at 2.60 Å
O ×2 at 0.7604 0.1365 0.7305; neighbours 1 N at 1.25 Å, 1 Sm at 2.55 Å
O ×2 at 0.5355 0.0823 0.6352; neighbours 1 N at 1.22 Å
O ×2 at 0.4409 0.3088 0.9320; neighbours 1 N at 1.27 Å, 1 Sm at 2.55 Å
O ×2 at 0.7610 0.1178 0.9812; neighbours 1 N at 1.25 Å, 1 Sm at 2.71 Å
O ×2 at 0.5075 0.0748 0.0950; neighbours 1 N at 1.23 Å
O ×2 at 0.3992 0.6537 0.7970; neighbours 1 N at 1.26 Å, 1 Sm at 2.52 Å
O ×2 at 0.4129 0.6561 0.6106; neighbours 1 N at 1.26 Å, 1 Sm at 2.53 Å
O ×2 at 0.1616 0.8582 0.6473; neighbours 1 N at 1.22 Å
Volume 302.6 Å³ per formula unit, formation energy -33.77 eV per formula unit

---

### Sm6H44N8O51
Space group P-1 (No. 2), 218 atoms in the conventional cell
Cell: a = 11.518 Å, b = 11.611 Å, c = 16.612 Å, α = 90.89 °, β = 91.23 °, γ = 113.09 °
Sm: neighbours 9 O at 2.37–2.65 Å
H: neighbours 1 O at 0.96–0.98 Å
N: neighbours 3 O at 1.22–1.27 Å
O: neighbours 0 to 6 Sm at 2.37–2.65 Å, 0 to 2 H at 0.96–0.98 Å, 0 to 1 N at 1.22–1.27 Å
Volume 1021.2 Å³ per formula unit, formation energy -143.95 eV per formula unit